# Relaxed crystal structures (calculated, machine-learned potential, ±0.03 eV/atom)

### Rb3SbS3
Space group P2_13 (No. 198), 28 atoms in the conventional cell
Cell: a = 9.727 Å
Rb ×4 at 0.4399 0.9399 0.5601; neighbours 6 S at 3.25–3.39 Å
Rb ×4 at 0.9348 0.4348 0.0652; neighbours 6 S at 3.24–3.41 Å
Rb ×4 at 0.6775 0.1775 0.3225; neighbours 6 S at 3.54–3.62 Å
Sb ×4 at 0.2213 0.7213 0.7787; neighbours 3 S at 2.42 Å
S ×12 at 0.1524 0.9594 0.7553; neighbours 1 Sb at 2.42 Å, 6 Rb at 3.24–3.62 Å
Volume 230.1 Å³ per formula unit, formation energy -1.150 eV/atom

### Rb2Sn3Sb2S10
Space group P2_1/c (No. 14), 34 atoms in the conventional cell
Cell: a = 6.802 Å, b = 13.286 Å, c = 11.739 Å, β = 118.71 °
Rb ×4 at 0.0415 0.3294 0.6633; neighbours 9 S at 3.26–3.90 Å
Sn ×2 at 0.0000 0.0000 0.5000; neighbours 6 S at 2.53–2.58 Å
Sn ×4 at 0.3911 0.0525 0.8451; neighbours 5 S at 2.38–2.84 Å
Sb ×4 at 0.4936 0.1506 0.5911; neighbours 3 S at 2.43–2.51 Å
S ×4 at 0.0913 0.1769 0.4616; neighbours 1 Sb at 2.43 Å, 1 Sn at 2.53 Å, 2 Rb at 3.26–3.35 Å
S ×4 at 0.4280 0.9747 0.6311; neighbours 1 Sb at 2.47 Å, 2 Sn at 2.58–2.84 Å, 1 Rb at 3.77 Å
S ×4 at 0.0036 0.9451 0.2914; neighbours 2 Sn at 2.38–2.57 Å, 2 Rb at 3.42–3.72 Å
S ×4 at 0.5622 0.1998 0.8135; neighbours 1 Sn at 2.40 Å, 1 Sb at 2.51 Å, 2 Rb at 3.55–3.84 Å
S ×4 at 0.5807 0.8971 0.9425; neighbours 2 Sn at 2.41–2.50 Å, 2 Rb at 3.47–3.90 Å
Volume 465.2 Å³ per formula unit, formation energy -0.688 eV/atom

### Rb2SiS3
Space group C2/m (No. 12), 24 atoms in the conventional cell
Cell: a = 13.178 Å, b = 6.782 Å, c = 9.479 Å, β = 125.40 °
Rb ×4 at 0.3050 0.5000 0.6886; neighbours 9 S at 3.33–4.21 Å
Rb ×4 at 0.5800 0.0000 0.8617; neighbours 7 S at 3.25–3.44 Å
Si ×4 at 0.1161 0.0000 0.6792; neighbours 4 S at 2.07–2.19 Å
S ×4 at 0.0000 0.7624 0.5000; neighbours 2 Si at 2.19 Å, 6 Rb at 3.44–4.21 Å
S ×4 at 0.3876 0.5000 0.1058; neighbours 1 Si at 2.07 Å, 5 Rb at 3.30–3.44 Å
S ×4 at 0.7109 0.0000 0.2779; neighbours 1 Si at 2.07 Å, 5 Rb at 3.25–3.42 Å
Volume 172.6 Å³ per formula unit, formation energy -1.333 eV/atom

### RbSmS2
Space group R-3m (No. 166), 12 atoms in the conventional cell
Cell: a = 4.125 Å, c = 22.699 Å
Rb ×3 at 0.0000 0.0000 0.0000; neighbours 6 S at 3.31 Å
Sm ×3 at 0.6667 0.3333 0.8333; neighbours 6 S at 2.81 Å
S ×6 at 0.0000 0.0000 0.7677; neighbours 3 Sm at 2.81 Å, 3 Rb at 3.31 Å
Volume 111.5 Å³ per formula unit, formation energy -2.122 eV/atom

### Rb4SnS4
Space group P-43n (No. 218), 72 atoms in the conventional cell
Cell: a = 13.357 Å
Rb ×24 at 0.4150 0.3634 0.1524; neighbours 6 S at 3.27–3.58 Å
Rb ×8 at 0.6536 0.6536 0.6536; neighbours 6 S at 3.35–3.56 Å
Sn ×6 at 0.2500 0.5000 0.0000; neighbours 4 S at 2.39 Å
Sn ×2 at 0.0000 0.0000 0.0000; neighbours 4 S at 2.38 Å
S ×24 at 0.1528 0.4010 0.1126; neighbours 1 Sn at 2.39 Å, 6 Rb at 3.27–3.58 Å
S ×8 at 0.3971 0.3971 0.3971; neighbours 1 Sn at 2.38 Å, 6 Rb at 3.31–3.56 Å
Volume 297.9 Å³ per formula unit, formation energy -1.251 eV/atom

### RbSnS4
Space group P2_1/c (No. 14), 48 atoms in the conventional cell
Cell: a = 9.688 Å, b = 9.968 Å, c = 14.732 Å, β = 112.35 °
Rb ×4 at 0.6482 0.6326 0.2977; neighbours 9 S at 3.25–4.11 Å
Rb ×4 at 0.1230 0.7253 0.0911; neighbours 10 S at 3.40–4.01 Å
Sn ×4 at 0.5115 0.8265 0.4850; neighbours 5 S at 2.39–2.83 Å
Sn ×4 at 0.6900 0.9997 0.0958; neighbours 6 S at 2.54–2.57 Å
S ×4 at 0.7537 0.7251 0.5397; neighbours 2 Sn at 2.40–2.54 Å, 2 Rb at 3.40–3.44 Å
S ×4 at 0.4150 0.9624 0.5815; neighbours 2 Sn at 2.40–2.54 Å, 2 Rb at 3.27–3.44 Å
S ×4 at 0.5634 0.1017 0.9254; neighbours 3 Sn at 2.55–2.83 Å, 3 Rb at 3.29–4.11 Å
S ×4 at 0.7880 0.9331 0.2781; neighbours 1 S at 2.05 Å, 1 Sn at 2.57 Å, 2 Rb at 3.35–3.42 Å
S ×4 at 0.3437 0.7287 0.3355; neighbours 2 Sn at 2.39–2.57 Å, 2 Rb at 3.34–3.42 Å
S ×4 at 0.9973 0.8579 0.3053; neighbours 2 S at 2.05–2.07 Å, 3 Rb at 4.00–4.03 Å
S ×4 at 0.9636 0.6564 0.2688; neighbours 2 S at 2.05–2.07 Å, 2 Rb at 3.25–3.57 Å
S ×4 at 0.0490 0.5567 0.4005; neighbours 1 S at 2.05 Å, 1 Sn at 2.57 Å, 3 Rb at 3.40–3.72 Å
Volume 164.5 Å³ per formula unit, formation energy -0.712 eV/atom